## Mixtures of solids and their lowest-energy products at 0 K (calculated)

CuO + Ir: no products of lower energy found

RuTe2 + ZrTe2: no products of lower energy found

Zn3N2 + PmN: no products of lower energy found

Cr2S3 + TcS2: no products of lower energy found

USe3 + 2 Pm -> 2 PmSe + USe
Formation energies (kcal/mol): USe3 -115.3; Pm 0.0; PmSe -100.7; USe -67.1.
ΔE = 2×(-100.7) + 1×(-67.1) − 1×(-115.3) − 2×(0.0) ≈ -153 ± 5 kcal/mol

CCl4 + Mo -> C + MoCl4
Formation energies (kcal/mol): CCl4 -34; Mo 0; C 0; MoCl4 -111.
ΔE = 1×(0) + 1×(-111) − 1×(-34) − 1×(0) = -77 ± 3 kcal/mol


## Average K voltages between lowest structures, 0 K (±0.13 V)

composition without K  step               K per unit of it  voltage against K metal (V)
CuO2                   KCuO2 to K3Cu2O4   1 to 1.5          1.82
CuO2                   K3Cu2O4 to K3CuO2  1.5 to 3          1.31
Cu2YO4                 Cu2YO4 to KCu2YO4  0 to 1            1.92